Relaxed crystal structures (calculated, ±0.7 kcal/mol per atom)

### Li4Ti3O8
Space group R32 (No. 155), 45 atoms in the conventional cell
Cell: a = 5.821 Å, c = 14.304 Å
Li ×9; neighbours 6 O at 2.06–2.27 Å
Li ×3; neighbours 6 O at 2.03 Å
Ti ×9; neighbours 6 O at 1.80–2.14 Å
O ×6; neighbours 3 Ti at 2.02 Å, 3 Li at 2.13 Å
O ×18; neighbours 2 Ti at 1.80–2.14 Å, 3 Li at 2.03–2.27 Å
Volume 139.9 Å³ per formula unit, formation energy -995 kcal/mol

### LiTi2O4
Space group P1 (No. 1), 63 atoms in the conventional cell
Cell: a = 8.849 Å, b = 8.866 Å, c = 10.124 Å, α = 88.41 °, β = 88.01 °, γ = 60.36 °
Li: neighbours 4 O at 1.87–2.21 Å
Ti: neighbours 6 O at 1.82–2.20 Å, 0 to 2 Ti at 2.75–2.88 Å
O: neighbours 3 Ti at 1.82–2.20 Å, 0 to 2 Li at 1.87–2.21 Å
Volume 76.7 Å³ per formula unit, formation energy -480 kcal/mol

### Li2Ti3O7
Space group P2_1/m (No. 11), 24 atoms in the conventional cell
Cell: a = 7.440 Å, b = 3.780 Å, c = 9.322 Å, β = 96.64 °
Li ×2; neighbours 4 O at 1.83–2.18 Å
Li ×2; neighbours 3 O at 1.93–2.17 Å
Ti ×2; neighbours 6 O at 1.80–2.21 Å
Ti ×2; neighbours 6 O at 1.76–2.20 Å
Ti ×2; neighbours 6 O at 1.67–2.26 Å
O ×2; neighbours 4 Ti at 1.96–2.20 Å
O ×2; neighbours 4 Ti at 1.95–2.26 Å
O ×2; neighbours 2 Ti at 1.76–2.07 Å, 2 Li at 2.08 Å
O ×2; neighbours 3 Ti at 1.95–2.08 Å, 1 Li at 2.18 Å
O ×2; neighbours 2 Ti at 1.81–2.05 Å, 2 Li at 2.17 Å
O ×2; neighbours 2 Ti at 1.80–1.94 Å, 1 Li at 1.93 Å
O ×2; neighbours 1 Ti at 1.67 Å, 1 Li at 1.83 Å
Volume 130.2 Å³ per formula unit, formation energy -836 kcal/mol

### Li2Ti13O22
Space group Pc (No. 7), 74 atoms in the conventional cell
Cell: a = 7.586 Å, b = 14.080 Å, c = 10.033 Å, β = 131.04 °
Li ×2; neighbours 4 O at 2.04–2.23 Å
Li ×2; neighbours 4 O at 2.00–2.23 Å
Ti ×2; neighbours 6 O at 1.93–2.07 Å, 1 Ti at 2.84 Å
Ti ×2; neighbours 6 O at 1.97–2.07 Å, 2 Ti at 2.78–2.82 Å
Ti ×2; neighbours 6 O at 1.91–2.14 Å, 2 Ti at 2.70–2.90 Å
Ti ×2; neighbours 6 O at 1.94–2.09 Å, 2 Ti at 2.75–2.83 Å
Ti ×2; neighbours 6 O at 1.90–2.18 Å, 3 Ti at 2.70–2.79 Å
Ti ×2; neighbours 6 O at 1.96–2.18 Å, 4 Ti at 2.71–2.82 Å
Ti ×2; neighbours 6 O at 1.92–2.12 Å, 3 Ti at 2.76–2.84 Å
Ti ×2; neighbours 6 O at 1.92–2.13 Å, 1 Ti at 2.71 Å
Ti ×2; neighbours 6 O at 1.97–2.11 Å, 2 Ti at 2.76–2.90 Å
Ti ×2; neighbours 6 O at 1.96–2.07 Å, 1 Ti at 2.83 Å
Ti ×2; neighbours 6 O at 1.96–2.15 Å, 1 Ti at 2.78 Å
Ti ×2; neighbours 6 O at 1.92–2.12 Å, 1 Ti at 2.82 Å
Ti ×2; neighbours 6 O at 1.89–2.17 Å, 1 Ti at 2.79 Å
O ×2; neighbours 3 Ti at 1.94–2.03 Å, 1 Li at 2.10 Å
O ×2; neighbours 3 Ti at 1.89–2.03 Å
O ×2; neighbours 4 Ti at 1.96–2.08 Å
O ×2; neighbours 4 Ti at 1.98–2.13 Å
O ×2; neighbours 3 Ti at 1.90–2.07 Å, 1 Li at 2.07 Å
O ×2; neighbours 3 Ti at 1.92–1.97 Å
O ×2; neighbours 4 Ti at 1.98–2.09 Å
O ×2; neighbours 4 Ti at 1.97–2.12 Å
O ×2; neighbours 3 Ti at 1.91–1.99 Å
O ×2; neighbours 3 Ti at 1.96–2.02 Å, 1 Li at 2.04 Å
O ×2; neighbours 4 Ti at 2.02–2.09 Å
O ×2; neighbours 4 Ti at 1.97–2.18 Å, 1 Li at 2.23 Å
O ×2; neighbours 4 Ti at 1.94–2.14 Å
O ×2; neighbours 4 Ti at 1.99–2.07 Å
O ×2; neighbours 3 Ti at 1.92–2.01 Å
O ×2; neighbours 3 Ti at 1.95–2.02 Å, 1 Li at 2.17 Å
O ×2; neighbours 4 Ti at 1.94–2.07 Å
O ×2; neighbours 3 Ti at 1.96–2.07 Å, 1 Li at 2.04 Å
O ×2; neighbours 4 Ti at 1.98–2.15 Å
O ×2; neighbours 3 Ti at 1.93–2.11 Å, 1 Li at 2.00 Å
O ×2; neighbours 4 Ti at 2.05–2.18 Å, 1 Li at 2.23 Å
O ×2; neighbours 4 Ti at 2.03–2.07 Å
Volume 404.1 Å³ per formula unit, formation energy -2623 kcal/mol

### Li4TiO4
Space group Pc (No. 7), 72 atoms in the conventional cell
Cell: a = 9.075 Å, b = 9.342 Å, c = 9.169 Å, β = 90.45 °
Li ×2; neighbours 4 O at 1.94–2.14 Å
Li ×2; neighbours 3 O at 1.88–1.95 Å
Li ×2; neighbours 4 O at 1.91–2.01 Å
Li ×2; neighbours 4 O at 1.88–2.08 Å
Li ×2; neighbours 3 O at 1.89–2.16 Å
Li ×2; neighbours 4 O at 1.88–1.96 Å
Li ×2; neighbours 3 O at 1.90–2.01 Å
Li ×2; neighbours 3 O at 1.82–1.93 Å
Li ×2; neighbours 4 O at 1.85–2.07 Å
Li ×2; neighbours 4 O at 1.88–2.35 Å
Li ×2; neighbours 4 O at 1.88–2.19 Å
Li ×2; neighbours 4 O at 1.92–2.19 Å
Li ×2; neighbours 4 O at 1.94–2.13 Å
Li ×2; neighbours 4 O at 1.89–2.25 Å
Li ×2; neighbours 3 O at 1.83–1.96 Å
Li ×2; neighbours 4 O at 1.80–2.04 Å
Ti ×2; neighbours 4 O at 1.79–1.86 Å
Ti ×2; neighbours 4 O at 1.78–1.84 Å
Ti ×2; neighbours 4 O at 1.79–1.84 Å
Ti ×2; neighbours 4 O at 1.79–1.85 Å
O ×2; neighbours 1 Ti at 1.86 Å, 4 Li at 1.89–2.00 Å
O ×2; neighbours 1 Ti at 1.79 Å, 3 Li at 1.80–1.94 Å
O ×2; neighbours 1 Ti at 1.80 Å, 3 Li at 1.88–1.90 Å
O ×2; neighbours 1 Ti at 1.82 Å, 4 Li at 1.91–2.14 Å
O ×2; neighbours 1 Ti at 1.78 Å, 3 Li at 1.89–2.17 Å
O ×2; neighbours 1 Ti at 1.83 Å, 4 Li at 1.94–2.19 Å
O ×2; neighbours 4 Li at 1.82–2.01 Å, 1 Ti at 1.84 Å
O ×2; neighbours 1 Ti at 1.83 Å, 3 Li at 1.90–1.94 Å
O ×2; neighbours 1 Ti at 1.81 Å, 4 Li at 1.93–2.08 Å
O ×2; neighbours 1 Ti at 1.83 Å, 5 Li at 1.88–2.35 Å
O ×2; neighbours 1 Ti at 1.79 Å, 4 Li at 1.92–2.00 Å
O ×2; neighbours 1 Ti at 1.84 Å, 5 Li at 1.93–2.25 Å
O ×2; neighbours 1 Ti at 1.80 Å, 3 Li at 1.85–1.96 Å
O ×2; neighbours 1 Ti at 1.85 Å, 4 Li at 1.88–2.13 Å
O ×2; neighbours 1 Ti at 1.81 Å, 3 Li at 1.89–2.03 Å
O ×2; neighbours 1 Ti at 1.79 Å, 3 Li at 1.91–1.94 Å
Volume 97.2 Å³ per formula unit, formation energy -528 kcal/mol

### LiTiO2
Space group P6_3mc (No. 186), 8 atoms in the conventional cell
Cell: a = 2.889 Å, c = 10.048 Å
Li ×2; neighbours 6 O at 2.07–2.20 Å
Ti ×2; neighbours 6 O at 2.04 Å, 6 Ti at 2.89 Å
O ×2; neighbours 3 Ti at 2.04 Å, 3 Li at 2.20 Å
O ×2; neighbours 3 Ti at 2.05 Å, 3 Li at 2.07 Å
Volume 36.3 Å³ per formula unit, formation energy -259 kcal/mol


Relaxed crystal structures (±0.03 eV per atom)

### Li5Ti8O16
Space group P1 (No. 1), 29 atoms in the conventional cell
Cell: a = 5.243 Å, b = 7.562 Å, c = 7.784 Å, α = 93.74 °, β = 105.61 °, γ = 108.63 °
Li ×1 at 0.4651 0.3297 0.4568
Li ×1 at 0.5402 0.1798 0.0440
Li ×1 at 0.0173 0.6649 0.0456
Li ×1 at 0.4692 0.8269 0.9497
Li ×1 at 0.9714 0.8289 0.4560
Ti ×1 at 0.0142 0.0593 0.1785
Ti ×1 at 0.5253 0.0576 0.6817
Ti ×1 at 0.4702 0.4419 0.8060
Ti ×1 at 0.0136 0.5506 0.6826
Ti ×1 at 0.0019 0.4422 0.3330
Ti ×1 at 0.5013 0.5546 0.1810
Ti ×1 at 0.5062 0.9434 0.3321
Ti ×1 at 0.9776 0.9460 0.8060
O ×1 at 0.2851 0.1753 0.8086
O ×1 at 0.2694 0.0506 0.4243
O ×1 at 0.7599 0.0502 0.9329
O ×1 at 0.7687 0.1750 0.2911
O ×1 at 0.2404 0.4397 0.5650
O ×1 at 0.2701 0.5627 0.9353
O ×1 at 0.7164 0.3247 0.6896
O ×1 at 0.2340 0.3250 0.2074
O ×1 at 0.7774 0.6769 0.8107
O ×1 at 0.2649 0.6751 0.2926
O ×1 at 0.7674 0.5536 0.4243
O ×1 at 0.7202 0.4511 0.0781
O ×1 at 0.2261 0.8235 0.6978
O ×1 at 0.2349 0.9474 0.0723
O ×1 at 0.7460 0.9414 0.5641
O ×1 at 0.7275 0.8236 0.1996
Volume 277.8 Å³ per formula unit, formation energy −87.45 eV per formula unit

### LiTi8O16
Space group P2_1 (No. 4), 50 atoms in the conventional cell
Cell: a = 7.664 Å, b = 9.511 Å, c = 7.673 Å, β = 100.67 °
Li ×2 at 0.8421 0.5378 0.8405
Ti ×2 at 0.4704 0.6331 0.7328
Ti ×2 at 0.2323 0.6474 0.9872
Ti ×2 at 0.6244 0.3575 0.6234
Ti ×2 at 0.3962 0.3657 0.9006
Ti ×2 at 0.8472 0.8638 0.8463
Ti ×2 at 0.0953 0.8645 0.6018
Ti ×2 at 0.0111 0.1461 0.7724
Ti ×2 at 0.2698 0.1312 0.5285
O ×2 at 0.3337 0.7748 0.5883
O ×2 at 0.2214 0.0341 0.7224
O ×2 at 0.2773 0.5313 0.7742
O ×2 at 0.4130 0.2733 0.6665
O ×2 at 0.7178 0.7151 0.7160
O ×2 at 0.4658 0.7287 0.9546
O ×2 at 0.2112 0.7326 0.2202
O ×2 at 0.3509 0.4665 0.1022
O ×2 at 0.8467 0.4652 0.6028
O ×2 at 0.6034 0.4637 0.8460
O ×2 at 0.8952 0.9659 0.6461
O ×2 at 0.0799 0.7749 0.8299
O ×2 at 0.8335 0.7741 0.0812
O ×2 at 0.4782 0.0336 0.4794
O ×2 at 0.9775 0.0326 0.9705
O ×2 at 0.9564 0.7279 0.4593
Volume 274.8 Å³ per formula unit, formation energy −79.38 eV per formula unit

### Li17Ti20O40
Space group P2/m (No. 10), 77 atoms in the conventional cell
Cell: a = 9.795 Å, b = 2.910 Å, c = 25.837 Å, β = 100.40 °
Li ×2 at 0.6058 0.0000 0.1019
Li ×2 at 0.8086 0.0000 0.8020
Li ×2 at 0.3984 0.5000 0.1499
Li ×2 at 0.9835 0.5000 0.2561
Li ×2 at 0.1976 0.5000 0.4501
Li ×2 at 0.6147 0.5000 0.3461
Li ×2 at 0.1874 0.5000 0.9549
Li ×1 at 0.0000 0.0000 0.5000
Li ×2 at 0.4055 0.0000 0.3990
Ti ×2 at 0.8990 0.0000 0.1502
Ti ×2 at 0.6860 0.0000 0.9501
Ti ×2 at 0.6969 0.5000 0.2051
Ti ×2 at 0.9000 0.5000 0.3972
Ti ×2 at 0.2963 0.5000 0.2997
Ti ×1 at 0.5000 0.5000 0.5000
Ti ×2 at 0.8996 0.5000 0.9052
Ti ×1 at 0.5000 0.5000 0.0000
Ti ×2 at 0.4835 0.0000 0.2500
Ti ×2 at 0.1124 0.0000 0.3506
Ti ×2 at 0.3047 0.0000 0.5492
O ×2 at 0.3536 0.0000 0.4771
O ×2 at 0.6450 0.0000 0.0233
O ×2 at 0.5585 0.0000 0.6774
O ×2 at 0.5535 0.0000 0.1795
O ×2 at 0.8489 0.0000 0.7231
O ×2 at 0.9501 0.0000 0.0801
O ×2 at 0.8281 0.5000 0.9696
O ×2 at 0.0449 0.5000 0.1682
O ×2 at 0.4513 0.5000 0.0754
O ×2 at 0.6253 0.5000 0.2696
O ×2 at 0.2499 0.5000 0.3754
O ×2 at 0.6542 0.5000 0.7755
O ×2 at 0.9711 0.5000 0.3322
O ×2 at 0.8441 0.5000 0.4702
O ×2 at 0.4456 0.5000 0.5732
O ×2 at 0.2470 0.5000 0.8681
O ×2 at 0.7546 0.0000 0.3803
O ×2 at 0.2438 0.0000 0.1204
O ×2 at 0.9552 0.0000 0.5776
O ×2 at 0.1527 0.0000 0.7798
Volume 724.4 Å³ per formula unit, formation energy −222.11 eV per formula unit